Crystal structures (calculated, ±0.05 eV/atom)

### V2H
Space group C2/m (No. 12), 6 atoms in the conventional cell
Cell: a = 4.435 Å, b = 2.958 Å, c = 4.465 Å, β = 96.80 °
V ×4 at 0.7705 0.0000 0.2337; neighbours 3 H at 1.79–2.09 Å, 8 V at 2.55–2.82 Å
H ×2 at 0.5000 0.0000 0.5000; neighbours 6 V at 1.79–2.09 Å
Volume 29.1 Å³ per formula unit, formation energy -0.157 eV/atom

### WH6
Space group C2/m (No. 12), 28 atoms in the conventional cell
Cell: a = 11.543 Å, b = 2.948 Å, c = 7.249 Å, β = 122.09 °
H ×4 at 0.9668 0.5000 0.4977
H ×4 at 0.4463 0.0000 0.8415; neighbours 2 W at 1.82–1.93 Å
H ×4 at 0.3157 0.5000 0.8118; neighbours 2 W at 1.83 Å
H ×4 at 0.5368 0.5000 0.8603; neighbours 2 W at 1.87 Å
H ×4 at 0.2612 0.0000 0.7116; neighbours 1 W at 1.68 Å
H ×4 at 0.3271 0.5000 0.1478; neighbours 3 W at 1.80–2.03 Å
W ×4 at 0.6441 0.0000 0.0155; neighbours 10 H at 1.68–2.03 Å
Volume 52.2 Å³ per formula unit, formation energy 0.303 eV/atom

### WH4
Space group Pmn2_1 (No. 31), 10 atoms in the conventional cell
Cell: a = 3.070 Å, b = 6.811 Å, c = 3.104 Å
H ×2 at 0.0000 0.1221 0.5920; neighbours 5 W at 1.84–2.50 Å
H ×2 at 0.0000 0.6069 0.4680; neighbours 1 W at 1.72 Å
H ×2 at 0.0000 0.2940 0.0115; neighbours 2 W at 1.86 Å
H ×2 at 0.0000 0.7106 0.9698; neighbours 2 W at 1.82–1.88 Å
W ×2 at 0.0000 0.8587 0.4587; neighbours 10 H at 1.72–2.50 Å
Volume 32.5 Å³ per formula unit, formation energy 0.209 eV/atom

### WH2
Space group Pnma (No. 62), 12 atoms in the conventional cell
Cell: a = 5.036 Å, b = 3.106 Å, c = 5.250 Å
H ×4 at 0.1095 0.7500 0.9314; neighbours 4 W at 1.89–1.94 Å
H ×4 at 0.9693 0.7500 0.3342; neighbours 6 W at 1.86–2.54 Å
W ×4 at 0.2741 0.2500 0.0887; neighbours 10 H at 1.86–2.54 Å
Volume 20.5 Å³ per formula unit, formation energy 0.353 eV/atom

### WH3
Space group P2_1/m (No. 11), 8 atoms in the conventional cell
Cell: a = 3.225 Å, b = 3.100 Å, c = 5.151 Å, β = 104.59 °
H ×2 at 0.9426 0.2500 0.1010; neighbours 3 W at 1.91–2.06 Å
H ×2 at 0.4126 0.2500 0.8572; neighbours 2 W at 1.80–1.82 Å
H ×2 at 0.4993 0.7500 0.6467; neighbours 5 W at 1.82–2.66 Å
W ×2 at 0.1501 0.7500 0.3087; neighbours 10 H at 1.80–2.66 Å, 2 W at 2.86 Å
Volume 24.9 Å³ per formula unit, formation energy 0.319 eV/atom

### WH5
Space group Pmma (No. 51), 12 atoms in the conventional cell
Cell: a = 5.985 Å, b = 2.831 Å, c = 4.513 Å
H ×4 at 0.6053 0.0000 0.8031; neighbours 2 W at 1.87 Å
H ×4 at 0.5728 0.5000 0.2911; neighbours 2 W at 1.79–1.98 Å
H ×2 at 0.7500 0.0000 0.3605; neighbours 2 W at 1.81 Å
W ×2 at 0.7500 0.5000 0.6119; neighbours 10 H at 1.79–1.98 Å, 2 W at 2.83 Å
Volume 38.2 Å³ per formula unit, formation energy 0.385 eV/atom